Crystal structures (calculated, from a machine-learned potential, ±0.05 eV per atom)

### NaBa3B24
Space group P4/mmm (No. 123), 28 atoms in the conventional cell
Cell: a = 4.229 Å, c = 16.900 Å
Ba ×2 at 0.0000 0.0000 0.2456; neighbours 24 B at 3.09–3.15 Å, 1 Na at 4.15 Å, 5 Ba at 4.23–4.30 Å
Ba ×1 at 0.0000 0.0000 0.5000; neighbours 24 B at 3.11 Å, 6 Ba at 4.23–4.30 Å
Na ×1 at 0.0000 0.0000 0.0000; neighbours 24 B at 3.08–3.10 Å, 2 Ba at 4.15 Å
B ×8 at 0.2019 0.5000 0.1225; neighbours 5 B at 1.71–1.78 Å, 2 Na at 3.08 Å, 2 Ba at 3.09 Å
B ×8 at 0.2044 0.5000 0.3742; neighbours 5 B at 1.73–1.77 Å, 4 Ba at 3.12–3.15 Å
B ×2 at 0.5000 0.5000 0.1972; neighbours 5 B at 1.74–1.78 Å, 4 Ba at 3.10 Å
B ×2 at 0.5000 0.5000 0.4485; neighbours 5 B at 1.74–1.77 Å, 4 Ba at 3.11 Å
B ×2 at 0.5000 0.5000 0.7002; neighbours 5 B at 1.74–1.77 Å, 4 Ba at 3.13 Å
B ×2 at 0.5000 0.5000 0.9509; neighbours 5 B at 1.66–1.77 Å, 4 Na at 3.10 Å
Volume 302.3 Å³ per formula unit, formation energy −10.30 eV per formula unit

### NaBa4B3O9
Space group Ia-3d (No. 230), 272 atoms in the conventional cell
Cell: a = 15.745 Å
Ba ×48 at 0.0000 0.2500 0.4987; neighbours 10 O at 2.65–3.54 Å
Ba ×16 at 0.2500 0.2500 0.2500; neighbours 12 O at 2.73–3.55 Å
Na ×16 at 0.1250 0.1250 0.1250; neighbours 6 O at 2.33 Å
B ×48 at 0.1085 0.8585 0.8750; neighbours 3 O at 1.37–1.39 Å
O ×96 at 0.7274 0.8721 0.8710; neighbours 1 B at 1.39 Å, 1 Na at 2.33 Å, 4 Ba at 2.73–2.90 Å
O ×48 at 0.3750 0.3300 0.0800; neighbours 1 B at 1.37 Å, 6 Ba at 2.65–3.55 Å
Volume 243.9 Å³ per formula unit, formation energy −51.81 eV per formula unit

### NaBaBO3
Space group C2/m (No. 12), 24 atoms in the conventional cell
Cell: a = 9.518 Å, b = 5.534 Å, c = 6.138 Å, β = 99.31 °
Ba ×4 at 0.8336 0.0000 0.7581; neighbours 9 O at 2.74–2.98 Å
Na ×2 at 0.5000 0.0000 0.5000; neighbours 6 O at 2.36–2.46 Å
Na ×2 at 0.5000 0.0000 0.0000; neighbours 6 O at 2.34–2.53 Å
B ×4 at 0.8322 0.0000 0.2484; neighbours 3 O at 1.38 Å
O ×8 at 0.6023 0.7149 0.7913; neighbours 1 B at 1.38 Å, 2 Na at 2.34–2.46 Å, 3 Ba at 2.74–2.98 Å
O ×4 at 0.7022 0.0000 0.3222; neighbours 1 B at 1.38 Å, 2 Na at 2.36–2.53 Å, 3 Ba at 2.76–2.82 Å
Volume 79.8 Å³ per formula unit, formation energy −17.09 eV per formula unit

### NaBaB5O9
Space group P2_1/c (No. 14), 64 atoms in the conventional cell
Cell: a = 6.564 Å, b = 13.932 Å, c = 8.335 Å, β = 105.18 °
Ba ×4 at 0.4138 0.2160 0.4397; neighbours 8 O at 2.62–2.89 Å
Na ×4 at 0.9574 0.0810 0.1423; neighbours 7 O at 2.44–2.75 Å
B ×4 at 0.9280 0.2514 0.3884; neighbours 3 O at 1.36 Å
B ×4 at 0.6922 0.9455 0.2494; neighbours 3 O at 1.34–1.38 Å
B ×4 at 0.0368 0.8505 0.3514; neighbours 4 O at 1.44–1.49 Å
B ×4 at 0.6816 0.1127 0.7859; neighbours 4 O at 1.44–1.50 Å
B ×4 at 0.3973 0.0558 0.1488; neighbours 3 O at 1.32–1.41 Å
O ×4 at 0.3286 0.3546 0.6250; neighbours 1 B at 1.32 Å, 2 Ba at 2.62–2.72 Å, 1 Na at 2.64 Å
O ×4 at 0.0027 0.1748 0.4882; neighbours 2 B at 1.36–1.47 Å, 1 Ba at 2.89 Å
O ×4 at 0.0205 0.2657 0.2611; neighbours 2 B at 1.37–1.49 Å, 1 Ba at 2.71 Å, 1 Na at 2.75 Å
O ×4 at 0.7459 0.1252 0.6353; neighbours 2 B at 1.44 Å, 1 Ba at 2.67 Å
O ×4 at 0.6158 0.0365 0.2011; neighbours 2 B at 1.38–1.41 Å, 1 Na at 2.50 Å
O ×4 at 0.2591 0.9795 0.1337; neighbours 2 B at 1.38–1.45 Å, 2 Na at 2.45–2.51 Å
O ×4 at 0.7713 0.1892 0.9110; neighbours 2 B at 1.37–1.50 Å, 1 Na at 2.50 Å, 1 Ba at 2.76 Å
O ×4 at 0.9019 0.9334 0.2826; neighbours 2 B at 1.34–1.48 Å, 1 Na at 2.44 Å
O ×4 at 0.5531 0.8732 0.2573; neighbours 2 B at 1.37–1.50 Å, 2 Ba at 2.77 Å
Volume 183.9 Å³ per formula unit, formation energy −45.64 eV per formula unit

### BaNi2B2
Space group P2_1/c (No. 14), 20 atoms in the conventional cell
Cell: a = 3.900 Å, b = 11.898 Å, c = 6.546 Å, β = 98.82 °
Ba ×4 at 0.8969 0.5969 0.1877; neighbours 8 Ni at 2.93–3.46 Å, 7 B at 3.08–3.48 Å, 7 Ba at 3.55–4.90 Å
Ni ×4 at 0.4134 0.7313 0.4536; neighbours 3 B at 1.99–2.15 Å, 3 Ni at 2.56–2.72 Å, 4 Ba at 2.93–3.40 Å
Ni ×4 at 0.0020 0.1459 0.8210; neighbours 4 B at 1.99–2.47 Å, 3 Ni at 2.56–2.72 Å, 4 Ba at 3.03–3.46 Å
B ×4 at 0.5140 0.5617 0.5615; neighbours 2 B at 1.65–1.67 Å, 3 Ni at 2.15–2.47 Å, 4 Ba at 3.08–3.22 Å
B ×4 at 0.5117 0.6571 0.7445; neighbours 1 B at 1.65 Å, 4 Ni at 1.99–2.08 Å, 3 Ba at 3.14–3.48 Å
Volume 75.0 Å³ per formula unit, formation energy −0.57 eV per formula unit

### BaNi12B6
Space group R-3m (No. 166), 57 atoms in the conventional cell
Cell: a = 9.644 Å, c = 7.422 Å
Ba ×3 at 0.0000 0.0000 0.0000; neighbours 18 Ni at 3.16–3.30 Å, 12 B at 3.24–3.61 Å
Ni ×18 at 0.0000 0.3674 0.5000; neighbours 4 B at 2.04–2.14 Å, 7 Ni at 2.53–2.56 Å, 2 Ba at 3.30 Å
Ni ×18 at 0.0920 0.1840 0.3721; neighbours 3 B at 2.06 Å, 9 Ni at 2.44–2.66 Å, 1 Ba at 3.16 Å
B ×18 at 0.1398 0.8602 0.6285; neighbours 7 Ni at 2.04–2.14 Å, 2 Ba at 3.24–3.61 Å
Volume 199.3 Å³ per formula unit, formation energy −5.64 eV per formula unit

### BaB4O7
Space group Pnma (No. 62), 48 atoms in the conventional cell
Cell: a = 8.973 Å, b = 10.933 Å, c = 4.281 Å
Ba ×4 at 0.3526 0.2500 0.2299; neighbours 16 O at 2.68–3.36 Å
B ×8 at 0.4106 0.6263 0.2050; neighbours 4 O at 1.45–1.54 Å
B ×8 at 0.6578 0.9994 0.2806; neighbours 4 O at 1.41–1.57 Å
O ×8 at 0.1948 0.0371 0.8751; neighbours 3 B at 1.53–1.57 Å, 2 Ba at 3.12–3.23 Å
O ×8 at 0.9359 0.3944 0.7947; neighbours 2 B at 1.42–1.45 Å, 2 Ba at 2.68–2.84 Å
O ×8 at 0.3915 0.8934 0.8717; neighbours 2 B at 1.41–1.45 Å, 2 Ba at 2.76–2.81 Å
O ×4 at 0.3649 0.7500 0.2861; neighbours 2 B at 1.46 Å, 4 Ba at 2.72–3.36 Å
Volume 105.0 Å³ per formula unit, formation energy −35.45 eV per formula unit

### BaB2O4
Space group R-3c (No. 167), 126 atoms in the conventional cell
Cell: a = 7.208 Å, c = 39.107 Å
Ba ×12 at 0.3333 0.6667 0.8172; neighbours 9 O at 2.74–3.05 Å
Ba ×6 at 0.3333 0.6667 0.9167; neighbours 6 O at 2.66 Å
B ×36 at 0.7012 0.1558 0.7955; neighbours 3 O at 1.32–1.40 Å
O ×36 at 0.4939 0.1273 0.7946; neighbours 2 B at 1.40 Å, 1 Ba at 3.05 Å
O ×36 at 0.2593 0.2706 0.7974; neighbours 1 B at 1.32 Å, 3 Ba at 2.66–2.79 Å
Volume 97.8 Å³ per formula unit, formation energy −21.11 eV per formula unit